Crystal structures (computed, from a machine-learned potential, ±0.9 kcal/mol per atom)

Rb2MoS4
Space group Pnma (No. 62), 28 atoms in the conventional cell
Cell: a = 9.572 Å, b = 6.933 Å, c = 12.277 Å
Rb ×4 at 0.4592 0.2500 0.3363; neighbours 9 S at 3.25–3.54 Å
Rb ×4 at 0.3412 0.7500 0.1077; neighbours 10 S at 3.49–3.92 Å
Mo ×4 at 0.7491 0.2500 0.5744; neighbours 4 S at 2.18–2.20 Å
S ×8 at 0.1542 0.4963 0.3535; neighbours 1 Mo at 2.18 Å, 5 Rb at 3.39–3.92 Å
S ×4 at 0.9763 0.7500 0.1089; neighbours 1 Mo at 2.20 Å, 5 Rb at 3.40–3.71 Å
S ×4 at 0.7106 0.7500 0.8992; neighbours 1 Mo at 2.19 Å, 4 Rb at 3.25–3.50 Å
Volume 203.7 Å³ per formula unit, formation energy -167 kcal/mol

---

K4Nb2Si8O23
Space group P-1 (No. 2), 37 atoms in the conventional cell
Cell: a = 6.707 Å, b = 7.778 Å, c = 10.893 Å, α = 76.35 °, β = 90.00 °, γ = 72.57 °
K ×2 at 0.7229 0.2450 0.5297; neighbours 9 O at 2.72–3.53 Å
K ×2 at 0.6736 0.3199 0.8609; neighbours 11 O at 2.71–3.47 Å
Nb ×2 at 0.2128 0.2866 0.6986; neighbours 6 O at 1.76–2.20 Å
Si ×2 at 0.0180 0.9097 0.7836; neighbours 4 O at 1.58–1.63 Å
Si ×2 at 0.8247 0.7050 0.6194; neighbours 4 O at 1.59–1.64 Å
Si ×2 at 0.4768 0.8260 0.7681; neighbours 4 O at 1.59–1.63 Å
Si ×2 at 0.8208 0.6952 0.9867; neighbours 4 O at 1.58–1.63 Å
O ×2 at 0.6295 0.6979 0.8937; neighbours 2 Si at 1.63 Å, 2 K at 2.97–3.36 Å
O ×2 at 0.5765 0.7450 0.6487; neighbours 2 Si at 1.63 Å, 2 K at 2.77–3.43 Å
O ×2 at 0.2602 0.7772 0.7942; neighbours 2 Si at 1.62 Å
O ×2 at 0.4459 0.0423 0.7406; neighbours 1 Si at 1.59 Å, 1 Nb at 2.02 Å, 2 K at 3.36–3.47 Å
O ×2 at 0.9478 0.4937 0.6904; neighbours 1 Si at 1.60 Å, 1 Nb at 1.99 Å, 2 K at 2.99–3.53 Å
O ×2 at 0.9950 0.1237 0.7505; neighbours 1 Si at 1.58 Å, 1 Nb at 2.20 Å, 2 K at 2.71–2.81 Å
O ×2 at 0.3818 0.4164 0.6406; neighbours 1 Nb at 1.76 Å, 3 K at 2.72–2.90 Å
O ×2 at 0.9205 0.8562 0.9194; neighbours 2 Si at 1.62 Å, 2 K at 3.35–3.39 Å
O ×2 at 0.2643 0.2798 0.8814; neighbours 1 Si at 1.58 Å, 1 Nb at 2.01 Å, 1 K at 2.86 Å
O ×1 at 0.0000 0.5000 0.0000; neighbours 2 Si at 1.60 Å, 2 K at 3.45 Å
O ×2 at 0.8997 0.8558 0.6745; neighbours 2 Si at 1.63 Å, 2 K at 2.94–3.41 Å
O ×2 at 0.1463 0.2504 0.5289; neighbours 1 Si at 1.59 Å, 1 Nb at 2.00 Å, 1 K at 2.85 Å
Volume 525.3 Å³ per formula unit, formation energy -2569 kcal/mol

---

TaTeN
Space group P4/nmm (No. 129), 6 atoms in the conventional cell, origin choice 2
Cell: a = 3.546 Å, c = 8.768 Å
Ta ×2 at 0.7500 0.7500 0.1231; neighbours 4 N at 2.08 Å, 4 Te at 3.05 Å
Te ×2 at 0.7500 0.7500 0.6792; neighbours 4 Ta at 3.05 Å
N ×2 at 0.7500 0.2500 0.0000; neighbours 4 Ta at 2.08 Å
Volume 55.1 Å³ per formula unit, formation energy -46 kcal/mol

---

Na2ThAs2O8
Space group Fddd (No. 70), 104 atoms in the conventional cell, origin choice 2
Cell: a = 6.997 Å, b = 12.310 Å, c = 18.168 Å
Na ×16 at 0.1250 0.6250 0.7696; neighbours 6 O at 2.35–2.72 Å
Th ×8 at 0.6250 0.6250 0.6250; neighbours 8 O at 2.31–2.54 Å
As ×16 at 0.6250 0.6250 0.4458; neighbours 4 O at 1.67 Å
O ×32 at 0.4492 0.6591 0.5049; neighbours 1 As at 1.69 Å, 2 Na at 2.35–2.72 Å, 1 Th at 2.54 Å
O ×32 at 0.6712 0.7283 0.3886; neighbours 1 As at 1.67 Å, 1 Th at 2.31 Å, 1 Na at 2.53 Å
Volume 195.6 Å³ per formula unit, formation energy -715 kcal/mol

---

RbU3TiTe9
Space group P2_1/m (No. 11), 28 atoms in the conventional cell
Cell: a = 8.241 Å, b = 6.082 Å, c = 17.607 Å, β = 96.69 °
Rb ×2 at 0.4677 0.7500 0.8732; neighbours 12 Te at 3.83–4.13 Å, 2 Rb at 5.38 Å
U ×2 at 0.0467 0.7500 0.1895; neighbours 8 Te at 3.03–3.19 Å, 2 Ti at 3.65 Å, 1 U at 3.83 Å
U ×2 at 0.1031 0.7500 0.4084; neighbours 8 Te at 3.06–3.19 Å, 5 U at 3.83–4.88 Å
U ×2 at 0.6003 0.7500 0.4037; neighbours 8 Te at 3.08–3.21 Å, 2 U at 4.11–4.13 Å
Ti ×2 at 0.0000 0.5000 0.0000; neighbours 6 Te at 2.80 Å, 2 Ti at 3.04 Å, 2 U at 3.65 Å
Te ×4 at 0.1707 0.5003 0.7001; neighbours 2 Te at 3.04 Å, 3 U at 3.17–3.18 Å, 1 Rb at 3.98 Å
Te ×4 at 0.3208 0.4998 0.2991; neighbours 2 Te at 3.04 Å, 3 U at 3.17–3.18 Å, 1 Rb at 3.97 Å
Te ×2 at 0.2679 0.7500 0.0633; neighbours 2 Ti at 2.80 Å, 1 U at 3.03 Å, 3 Rb at 3.83–3.90 Å
Te ×2 at 0.3877 0.7500 0.5380; neighbours 4 U at 3.08–3.21 Å
Te ×2 at 0.7632 0.7500 0.0630; neighbours 2 Ti at 2.80 Å, 1 U at 3.03 Å, 3 Rb at 3.83–3.90 Å
Te ×2 at 0.8806 0.7500 0.5357; neighbours 4 U at 3.06–3.19 Å
Te ×2 at 0.9670 0.7500 0.8654; neighbours 2 Ti at 2.80 Å, 2 U at 3.19 Å, 2 Rb at 4.11–4.13 Å
Volume 438.2 Å³ per formula unit, formation energy -330 kcal/mol

---

BaBrCl
Space group F-43m (No. 216), 12 atoms in the conventional cell
Cell: a = 7.455 Å
Ba ×4 at 0.5000 0.5000 0.5000; neighbours 4 Cl at 3.23 Å, 4 Br at 3.23 Å
Br ×4 at 0.7500 0.2500 0.7500; neighbours 4 Ba at 3.23 Å
Cl ×4 at 0.2500 0.7500 0.2500; neighbours 4 Ba at 3.23 Å
Volume 103.6 Å³ per formula unit, formation energy -191 kcal/mol
Same arrangement of atoms: LiCuO

---

KLaHfSnO6
Space group F-43m (No. 216), 40 atoms in the conventional cell
Cell: a = 8.118 Å
K ×4 at 0.7500 0.2500 0.7500; neighbours 12 O at 2.87 Å
La ×4 at 0.7500 0.2500 0.2500; neighbours 12 O at 2.87 Å
Hf ×4 at 0.5000 0.5000 0.0000; neighbours 6 O at 2.04 Å
Sn ×4 at 0.5000 0.5000 0.5000; neighbours 6 O at 2.02 Å
O ×24 at 0.7515 0.0000 0.5000; neighbours 1 Sn at 2.02 Å, 1 Hf at 2.04 Å, 2 K at 2.87 Å, 2 La at 2.87 Å
Volume 133.8 Å³ per formula unit, formation energy -684 kcal/mol
Same arrangement of atoms: BaSrYNbO6, BaSrNdMnO6, SrInNbVO6, NaSrTbBiO6

---

Sr3Nd10Al12Si18N36O18
Space group P1 (No. 1), 97 atoms in the conventional cell
Cell: a = 11.507 Å, b = 11.521 Å, c = 11.547 Å, α = 109.39 °, β = 109.52 °, γ = 109.30 °
Sr: neighbours 0 to 5 O at 2.58–3.22 Å, 5 to 6 N at 2.54–3.39 Å
Nd: neighbours 3 to 5 O at 2.29–3.30 Å, 4 to 5 N at 2.44–3.13 Å
Al: neighbours 1 O at 1.75–1.82 Å, 3 N at 1.81–1.90 Å
Si: neighbours 3 to 4 N at 1.70–1.77 Å, 0 to 1 O at 1.63–1.66 Å
N: neighbours 1 to 2 Si at 1.70–1.77 Å, 0 to 2 Al at 1.81–1.90 Å, 0 to 3 Nd at 2.44–3.13 Å, 0 to 2 Sr at 2.54–3.39 Å
O: neighbours 1 to 4 Nd at 2.29–3.30 Å, 0 to 1 Si at 1.63–1.66 Å, 0 to 1 Al at 1.75–1.82 Å, 0 to 1 Sr at 2.58–3.22 Å
Volume 1181.5 Å³ per formula unit, formation energy -4693 kcal/mol